# Median bond lengths in relaxed crystals (computed, from a machine-learned potential)

| bond | neighbours | average length, median (Å) | average length, middle 80% (Å) | crystals | example |
| --- | --- | --- | --- | --- | --- |
| Th–O | 6 | 2.30 | 2.27–2.39 | 15 | ThGeO2 |
| Th–O | 7 | 2.39 | 2.38–2.46 | 4 | Th4Ta18O53 |
| Th–O | 8 | 2.41 | 2.39–2.45 | 99 | ThU8O18 |
| Th–O | 9 | 2.47 | 2.43–2.51 | 21 | Li2ThAs2O8 |
| Th–O | 10 | 2.51 | 2.49–2.61 | 6 | ThH28C12N12O18 |
| Th–O | 12 | 2.62 | 2.55–2.81 | 16 | MgThN6O26 |

* * *

# Mixtures of solids and their lowest-energy products at 0 K

3 ThO2 + 4 Ho -> 3 Th + 2 Ho2O3
Formation energies (kJ/mol): ThO2 -1234; Ho 0; Th 0; Ho2O3 -1888.
ΔE = 3×(0) + 2×(-1888) − 3×(-1234) − 4×(0) = -74 ± 20 kJ/mol

Hg2F2 + NaF: no products of lower energy found

* * *

# Relaxed crystal structure (±0.07 eV/atom)

ThOsSi3
Space group I4mm (No. 107), 10 atoms in the conventional cell
Cell: a = 4.225 Å, c = 9.857 Å
Th ×2 at 0.5000 0.5000 0.4966; neighbours 12 Si at 3.09–3.37 Å, 5 Os at 3.37 Å, 4 Th at 4.22 Å
Si ×2 at 0.0000 0.0000 0.4172; neighbours 1 Os at 2.34 Å, 4 Si at 2.60 Å, 4 Th at 3.09 Å
Si ×4 at 0.5000 0.0000 0.2628; neighbours 2 Os at 2.37 Å, 2 Si at 2.60 Å, 4 Th at 3.13–3.37 Å
Os ×2 at 0.5000 0.5000 0.1547; neighbours 5 Si at 2.34–2.37 Å, 5 Th at 3.37 Å
Volume 88.0 Å³ per formula unit, formation energy −0.663 eV/atom

* * *

# Relaxed crystal structure (±4 kJ/mol per atom)

### ThP4O12
Space group P-1 (No. 2), 68 atoms in the conventional cell
Cell: a = 8.206 Å, b = 8.750 Å, c = 14.582 Å, α = 78.51 °, β = 74.87 °, γ = 62.31 °
Th ×2 at 0.6273 0.6754 0.6071; neighbours 8 O at 2.35–2.44 Å
Th ×2 at 0.9087 0.8376 0.8908; neighbours 8 O at 2.34–2.42 Å
P ×2 at 0.2479 0.0133 0.7436; neighbours 4 O at 1.47–1.60 Å
P ×2 at 0.3051 0.4685 0.7458; neighbours 4 O at 1.47–1.59 Å
P ×2 at 0.6021 0.8659 0.1331; neighbours 4 O at 1.48–1.59 Å
P ×2 at 0.8891 0.6477 0.3581; neighbours 4 O at 1.48–1.59 Å
P ×2 at 0.8810 0.9230 0.6316; neighbours 4 O at 1.48–1.59 Å
P ×2 at 0.2671 0.7219 0.0210; neighbours 4 O at 1.48–1.59 Å
P ×2 at 0.6236 0.6254 0.8762; neighbours 4 O at 1.48–1.59 Å
P ×2 at 0.2345 0.7452 0.4952; neighbours 4 O at 1.48–1.59 Å
O ×2 at 0.7833 0.6404 0.8965; neighbours 1 P at 1.48 Å, 1 Th at 2.36 Å
O ×2 at 0.3571 0.5670 0.0977; neighbours 2 P at 1.59 Å
O ×2 at 0.8018 0.7136 0.4535; neighbours 1 P at 1.48 Å, 1 Th at 2.38 Å
O ×2 at 0.8732 0.1010 0.5769; neighbours 2 P at 1.58 Å
O ×2 at 0.7451 0.8797 0.6063; neighbours 1 P at 1.48 Å, 1 Th at 2.39 Å
O ×2 at 0.9097 0.7983 0.2813; neighbours 2 P at 1.59 Å
O ×2 at 0.6143 0.9457 0.2182; neighbours 2 P at 1.58 Å
O ×2 at 0.4129 0.3058 0.8139; neighbours 2 P at 1.59 Å
O ×2 at 0.4206 0.9820 0.1041; neighbours 1 P at 1.48 Å, 1 Th at 2.40 Å
O ×2 at 0.7764 0.8211 0.0590; neighbours 1 P at 1.49 Å, 1 Th at 2.41 Å
O ×2 at 0.1642 0.6736 0.9710; neighbours 1 P at 1.48 Å, 1 Th at 2.37 Å
O ×2 at 0.3554 0.9293 0.6538; neighbours 1 P at 1.49 Å, 1 Th at 2.36 Å
O ×2 at 0.5836 0.6805 0.7788; neighbours 1 P at 1.48 Å, 1 Th at 2.44 Å
O ×2 at 0.4109 0.7454 0.5027; neighbours 1 P at 1.48 Å, 1 Th at 2.42 Å
O ×2 at 0.0756 0.4960 0.3460; neighbours 1 P at 1.48 Å, 1 Th at 2.39 Å
O ×2 at 0.1562 0.9231 0.8191; neighbours 1 P at 1.47 Å, 1 Th at 2.40 Å
O ×2 at 0.8655 0.9347 0.7338; neighbours 1 P at 1.48 Å, 1 Th at 2.34 Å
O ×2 at 0.4470 0.5273 0.6882; neighbours 1 P at 1.48 Å, 1 Th at 2.35 Å
O ×2 at 0.2431 0.5866 0.4683; neighbours 1 P at 1.48 Å, 1 Th at 2.39 Å
O ×2 at 0.7397 0.6150 0.3256; neighbours 2 P at 1.58 Å
O ×2 at 0.0915 0.7919 0.5943; neighbours 2 P at 1.59 Å
O ×2 at 0.4453 0.7332 0.9513; neighbours 2 P at 1.58 Å
O ×2 at 0.1639 0.8846 0.0681; neighbours 1 P at 1.48 Å, 1 Th at 2.38 Å
O ×2 at 0.1313 0.5944 0.8002; neighbours 1 P at 1.47 Å, 1 Th at 2.42 Å
Volume 222.8 Å³ per formula unit, formation energy -4633 kJ/mol

* * *

# Crystal structures of Th4P6O23 (±5 kcal/mol)

a) Pmc2_1, 471.0 Å³ per formula unit, relative energy 0.1 kcal/mol; a = 7.056 Å, b = 10.405 Å, c = 12.831 Å
   Th: 8 to 9 O at 2.22–2.74 Å
   P: 4 O at 1.49–1.62 Å
   O: 1 to 2 P at 1.49–1.62 Å, 1 to 2 Th at 2.22–2.74 Å

b) P2_1/m, 470.9 Å³ per formula unit, relative energy 0.0 kcal/mol; a = 10.406 Å, b = 7.054 Å, c = 12.831 Å, β = 90.2 °
   Th: 8 to 9 O at 2.22–2.75 Å
   P: 4 O at 1.49–1.62 Å
   O: 1 to 2 P at 1.49–1.62 Å, 1 to 2 Th at 2.22–2.75 Å

* * *

# Relaxed crystal structures (±0.07 eV per atom)

LaThPb6
Space group P4/mmm (No. 123), 8 atoms in the conventional cell
Cell: a = 4.846 Å, c = 9.697 Å
La ×1 at 0.0000 0.0000 0.0000; neighbours 12 Pb at 3.43 Å, 4 La at 4.85 Å, 2 Th at 4.85 Å
Th ×1 at 0.0000 0.0000 0.5000; neighbours 12 Pb at 3.42 Å, 4 Th at 4.85 Å, 2 La at 4.85 Å
Pb ×1 at 0.5000 0.5000 0.0000; neighbours 4 La at 3.43 Å, 8 Pb at 3.44 Å
Pb ×1 at 0.5000 0.5000 0.5000; neighbours 8 Pb at 3.42 Å, 4 Th at 3.43 Å
Pb ×4 at 0.5000 0.0000 0.2517; neighbours 8 Pb at 3.42–3.44 Å, 2 Th at 3.42 Å, 2 La at 3.44 Å
Volume 227.7 Å³ per formula unit, formation energy -3.83 eV per formula unit

Rb2LiSe2
Space group P2/m (No. 10), 5 atoms in the conventional cell
Cell: a = 5.859 Å, b = 3.382 Å, c = 8.209 Å, β = 109.90 °
Rb ×2 at 0.8244 0.5000 0.6555; neighbours 6 Se at 3.44–3.48 Å
Li ×1 at 0.5000 0.5000 0.0000; neighbours 4 Se at 2.63 Å
Se ×2 at 0.6365 0.0000 0.2611; neighbours 2 Li at 2.63 Å, 6 Rb at 3.44–3.48 Å
Volume 153.0 Å³ per formula unit, formation energy -5.40 eV per formula unit

CsLiMg30O31
Space group P4mm (No. 99), 63 atoms in the conventional cell
Cell: a = 8.546 Å, c = 8.309 Å
Cs ×1 at 0.0000 0.0000 0.6081; neighbours 13 O at 2.51–3.84 Å
Li ×1 at 0.0000 0.0000 0.0230; neighbours 5 O at 1.87–2.18 Å
Mg ×2 at 0.5000 0.0000 0.0012; neighbours 6 O at 1.99–2.14 Å
Mg ×2 at 0.5000 0.0000 0.4857; neighbours 6 O at 1.94–2.18 Å
Mg ×1 at 0.5000 0.5000 0.9956; neighbours 6 O at 2.05–2.13 Å
Mg ×1 at 0.5000 0.5000 0.4903; neighbours 6 O at 2.06–2.11 Å
Mg ×4 at 0.7190 0.0000 0.7504; neighbours 5 O at 1.87–2.13 Å
Mg ×4 at 0.7574 0.0000 0.2465; neighbours 6 O at 2.07–2.20 Å
Mg ×4 at 0.7453 0.5000 0.7437; neighbours 6 O at 2.06–2.18 Å
Mg ×4 at 0.7508 0.5000 0.2420; neighbours 6 O at 2.08–2.14 Å
Mg ×4 at 0.7543 0.2457 0.9951; neighbours 6 O at 2.06–2.17 Å
Mg ×4 at 0.7475 0.2525 0.4906; neighbours 6 O at 2.06–2.16 Å
O ×4 at 0.0000 0.2726 0.4946; neighbours 5 Mg at 1.94–2.16 Å, 1 Cs at 2.51 Å
O ×4 at 0.5000 0.2506 0.9914; neighbours 6 Mg at 2.06–2.17 Å
O ×4 at 0.5000 0.2543 0.4948; neighbours 6 Mg at 2.07–2.17 Å
O ×4 at 0.0000 0.7467 0.9896; neighbours 5 Mg at 2.00–2.14 Å, 1 Li at 2.18 Å, 1 Cs at 3.84 Å
O ×4 at 0.7539 0.2461 0.7426; neighbours 6 Mg at 2.10–2.17 Å, 1 Cs at 3.18 Å
O ×4 at 0.7499 0.2501 0.2432; neighbours 6 Mg at 2.06–2.14 Å
O ×1 at 0.0000 0.0000 0.2478; neighbours 1 Li at 1.87 Å, 4 Mg at 2.07 Å, 1 Cs at 2.99 Å
O ×2 at 0.5000 0.0000 0.7481; neighbours 6 Mg at 1.87–2.18 Å
O ×2 at 0.5000 0.0000 0.2405; neighbours 6 Mg at 1.99–2.20 Å
O ×1 at 0.5000 0.5000 0.7444; neighbours 6 Mg at 2.09–2.11 Å
O ×1 at 0.5000 0.5000 0.2420; neighbours 6 Mg at 2.05–2.14 Å
Volume 606.8 Å³ per formula unit, formation energy -186.05 eV per formula unit